## Relaxed crystal structures (calculated, ±0.05 eV per atom)

RbBa3
Space group Fm-3m (No. 225), 16 atoms in the conventional cell
Cell: a = 10.265 Å
Rb ×4 at 0.0000 0.0000 0.0000
Ba ×8 at 0.2500 0.2500 0.2500
Ba ×4 at 0.0000 0.5000 0.0000
Volume 270.4 Å³ per formula unit, formation energy 0.53 eV per formula unit

---

YZn2
Space group Fd-3m (No. 227), 24 atoms in the conventional cell, origin choice 2
Cell: a = 7.717 Å
Y ×8 at 0.8750 0.3750 0.8750
Zn ×16 at 0.5000 0.7500 0.2500
Volume 57.4 Å³ per formula unit, formation energy -1.02 eV per formula unit

---

Ba2Cu3Br2O4
Space group I4/mmm (No. 139), 22 atoms in the conventional cell
Cell: a = 5.521 Å, c = 14.503 Å
Ba ×4 at 0.0000 0.0000 0.6308
Cu ×4 at 0.0000 0.5000 0.0000
Cu ×2 at 0.5000 0.5000 0.5000
Br ×4 at 0.0000 0.5000 0.7500
O ×8 at 0.7526 0.2474 0.0000
Volume 221.0 Å³ per formula unit, formation energy -18.94 eV per formula unit

---

Sr2Cu3Cl2O4
Space group I4/mmm (No. 139), 22 atoms in the conventional cell
Cell: a = 5.440 Å, c = 12.457 Å
Sr ×4 at 0.5000 0.5000 0.8611
Cu ×2 at 0.0000 0.0000 0.0000
Cu ×4 at 0.0000 0.5000 0.5000
Cl ×4 at 0.0000 0.5000 0.7500
O ×8 at 0.2486 0.7514 0.5000
Volume 184.4 Å³ per formula unit, formation energy -20.12 eV per formula unit

---

Zr3N2O3
Space group Cm (No. 8), 32 atoms in the conventional cell
Cell: a = 10.546 Å, b = 4.047 Å, c = 10.590 Å, β = 90.35 °
Zr ×2 at 0.6441 0.5000 0.5656
Zr ×2 at 0.6468 0.5000 0.9367
Zr ×2 at 0.6918 0.5000 0.2481
Zr ×2 at 0.8089 0.0000 0.7559
Zr ×2 at 0.8587 0.0000 0.0597
Zr ×2 at 0.8611 0.0000 0.4370
N ×2 at 0.7980 0.5000 0.4267
N ×2 at 0.8027 0.5000 0.0816
N ×2 at 0.7377 0.5000 0.7444
N ×2 at 0.7030 0.0000 0.9257
O ×2 at 0.5461 0.5000 0.1164
O ×2 at 0.5422 0.5000 0.3817
O ×2 at 0.9532 0.0000 0.6123
O ×2 at 0.9563 0.0000 0.8844
O ×2 at 0.6945 0.0000 0.5714
O ×2 at 0.7549 0.0000 0.2524
Volume 113.0 Å³ per formula unit, formation energy -22.83 eV per formula unit

---

Cd2As3Br
Space group C2/c (No. 15), 24 atoms in the conventional cell
Cell: a = 8.259 Å, b = 9.392 Å, c = 7.963 Å, β = 101.45 °
Cd ×8 at 0.7623 0.8486 0.7073
As ×8 at 0.8714 0.9531 0.0272
As ×4 at 0.5000 0.7109 0.7500
Br ×4 at 0.5000 0.1365 0.7500
Volume 151.3 Å³ per formula unit, formation energy -2.10 eV per formula unit

---

NdAg2
Space group P6/mmm (No. 191), 3 atoms in the conventional cell
Cell: a = 4.798 Å, c = 3.362 Å
Nd ×1 at 0.0000 0.0000 0.0000
Ag ×2 at 0.3333 0.6667 0.5000
Volume 67.0 Å³ per formula unit, formation energy -0.70 eV per formula unit

---

BaCo3La2O9
Space group P-3m1 (No. 164), 15 atoms in the conventional cell
Cell: a = 5.439 Å, c = 6.661 Å
Ba ×1 at 0.0000 0.0000 0.0000
La ×2 at 0.6667 0.3333 0.3393
Co ×1 at 0.0000 0.0000 0.5000
Co ×2 at 0.6667 0.3333 0.8383
O ×6 at 0.6597 0.8299 0.3466
O ×3 at 0.0000 0.5000 0.0000
Volume 170.7 Å³ per formula unit, formation energy -34.61 eV per formula unit